Relaxed crystal structures (calculated, ±3 kJ/mol per atom)

### MoO3
Space group Pc (No. 7), 16 atoms in the conventional cell
Cell: a = 5.277 Å, b = 5.346 Å, c = 9.130 Å, β = 124.65 °
Mo ×2 at 0.5574 0.7564 0.0282
Mo ×2 at 0.0573 0.2400 0.0099
O ×2 at 0.1561 0.0429 0.4548
O ×2 at 0.7298 0.9624 0.5315
O ×2 at 0.8039 0.5388 0.0300
O ×2 at 0.2336 0.4623 0.9546
O ×2 at 0.3017 0.2410 0.2413
O ×2 at 0.6586 0.2603 0.7481
Volume 53.0 Å³ per formula unit, formation energy -747 kJ/mol

---

### MnCr2Se4
Space group C2/m (No. 12), 14 atoms in the conventional cell
Cell: a = 13.683 Å, b = 3.659 Å, c = 6.321 Å, β = 117.07 °
Mn ×2 at 0.5000 0.5000 0.5000
Cr ×4 at 0.2564 0.0000 0.7689
Se ×4 at 0.1309 0.0000 0.9632
Se ×4 at 0.3620 0.0000 0.5251
Volume 140.9 Å³ per formula unit, formation energy -544 kJ/mol

---

### KNa5TeO6
Space group C2/c (No. 15), 52 atoms in the conventional cell
Cell: a = 6.398 Å, b = 11.589 Å, c = 11.089 Å, β = 91.70 °
K ×4 at 0.5000 0.1736 0.7500
Na ×8 at 0.7877 0.0706 0.2423
Na ×4 at 0.5000 0.3638 0.2500
Na ×4 at 0.2500 0.2500 0.0000
Na ×4 at 0.5000 0.0000 0.0000
Te ×4 at 0.0000 0.0000 0.0000
O ×8 at 0.7855 0.0712 0.6005
O ×8 at 0.5074 0.3629 0.6016
O ×8 at 0.2179 0.0629 0.6061
Volume 205.5 Å³ per formula unit, formation energy -1977 kJ/mol

---

### CsSb2F7
Space group C2/c (No. 15), 40 atoms in the conventional cell
Cell: a = 19.082 Å, b = 6.818 Å, c = 5.449 Å, β = 90.55 °
Cs ×4 at 0.7500 0.7500 0.5000
Sb ×8 at 0.9187 0.7667 0.9692
F ×8 at 0.5809 0.1199 0.8365
F ×8 at 0.6319 0.4793 0.6931
F ×8 at 0.6778 0.1653 0.4948
F ×4 at 0.0000 0.9201 0.7500
Volume 177.2 Å³ per formula unit, formation energy -2516 kJ/mol


Relaxed crystal structures (±0.05 eV per atom)

CuF2
Space group P2_1/c (No. 14), 6 atoms in the conventional cell
Cell: a = 3.302 Å, b = 4.514 Å, c = 5.314 Å, β = 121.11 °
Cu ×2; neighbours 6 F at 1.90–2.30 Å
F ×4; neighbours 3 Cu at 1.90–2.30 Å
Volume 33.9 Å³ per formula unit, formation energy −5.60 eV per formula unit

Li2FeO2
Space group C2/m (No. 12), 10 atoms in the conventional cell
Cell: a = 5.230 Å, b = 3.256 Å, c = 5.144 Å, β = 92.88 °
Li ×4; neighbours 4 O at 1.91–2.01 Å
Fe ×2; neighbours 6 O at 2.03–2.29 Å
O ×4; neighbours 4 Li at 1.91–2.01 Å, 3 Fe at 2.03–2.29 Å
Volume 43.7 Å³ per formula unit, formation energy −9.00 eV per formula unit

ZnS
Space group P1 (No. 1), 100 atoms in the conventional cell
Cell: a = 12.708 Å, b = 12.782 Å, c = 13.286 Å, α = 85.03 °, β = 88.46 °, γ = 88.00 °
Zn: neighbours 1 to 4 S at 2.23–2.63 Å, 0 to 1 Zn at 2.39–2.47 Å
S: neighbours 2 to 5 Zn at 2.23–2.63 Å, 0 to 1 S at 2.07–2.13 Å
Volume 43.0 Å³ per formula unit, formation energy −1.07 eV per formula unit

Dy2TeO6
Space group P4_2/mnm (No. 136), 18 atoms in the conventional cell
Cell: a = 4.935 Å, c = 10.021 Å
Dy ×4; neighbours 6 O at 2.23–2.30 Å
Te ×2; neighbours 6 O at 1.92 Å
O ×8; neighbours 1 Te at 1.92 Å, 2 Dy at 2.23–2.30 Å
O ×4; neighbours 1 Te at 1.92 Å, 2 Dy at 2.28 Å
Volume 122.0 Å³ per formula unit, formation energy −24.87 eV per formula unit
Same arrangement of atoms: Ho2TeO6, Tm2TeO6, Er2TeO6, Lu2TeO6

CaN6I2
Space group P1 (No. 1), 9 atoms in the conventional cell
Cell: a = 4.444 Å, b = 4.455 Å, c = 11.959 Å, α = 88.89 °, β = 89.74 °, γ = 60.09 °
Ca ×1; neighbours 6 I at 3.12 Å
I ×1; neighbours 3 Ca at 3.12 Å
I ×1; neighbours 3 Ca at 3.12 Å
N ×1; neighbours 2 N at 1.20–1.53 Å
N ×1; neighbours 3 N at 1.44–1.54 Å
N ×1; neighbours 3 N at 1.44–1.54 Å
N ×1; neighbours 2 N at 1.20–1.53 Å
N ×1; neighbours 2 N at 1.20–1.54 Å
N ×1; neighbours 2 N at 1.20–1.54 Å
Volume 205.2 Å³ per formula unit, formation energy 4.42 eV per formula unit

Li2Mn3P9O28
Space group P-1 (No. 2), 42 atoms in the conventional cell
Cell: a = 6.959 Å, b = 8.782 Å, c = 9.018 Å, α = 110.93 °, β = 108.81 °, γ = 97.56 °
Li ×2; neighbours 3 O at 1.93–1.96 Å
Mn ×1; neighbours 6 O at 1.88–2.16 Å
Mn ×2; neighbours 6 O at 1.85–2.35 Å
P ×2; neighbours 4 O at 1.50–1.59 Å
P ×2; neighbours 4 O at 1.50–1.60 Å
P ×2; neighbours 4 O at 1.49–1.59 Å
P ×2; neighbours 4 O at 1.49–1.58 Å
P ×1; neighbours 6 O at 1.68–1.70 Å
O ×2; neighbours 1 P at 1.50 Å, 1 Li at 1.93 Å, 1 Mn at 2.35 Å
O ×2; neighbours 1 P at 1.50 Å, 1 Li at 1.93 Å, 1 Mn at 2.14 Å
O ×2; neighbours 1 P at 1.51 Å, 1 Mn at 1.93 Å
O ×2; neighbours 1 P at 1.52 Å, 1 Mn at 1.92 Å
O ×2; neighbours 1 P at 1.50 Å, 1 Mn at 1.85 Å
O ×2; neighbours 1 P at 1.50 Å, 1 Mn at 1.90 Å
O ×2; neighbours 1 P at 1.49 Å, 1 Li at 1.96 Å, 1 Mn at 2.16 Å
O ×2; neighbours 2 P at 1.56–1.70 Å
O ×2; neighbours 1 P at 1.51 Å, 1 Mn at 1.88 Å
O ×2; neighbours 2 P at 1.55–1.68 Å
O ×2; neighbours 2 P at 1.59 Å
O ×2; neighbours 2 P at 1.58–1.60 Å
O ×2; neighbours 1 P at 1.49 Å, 1 Mn at 1.90 Å
O ×2; neighbours 2 P at 1.54–1.69 Å
Volume 467.9 Å³ per formula unit, formation energy −100.71 eV per formula unit

MgGeO3
Space group Pbca (No. 61), 80 atoms in the conventional cell
Cell: a = 5.321 Å, b = 18.760 Å, c = 8.910 Å
Mg ×8; neighbours 6 O at 2.00–2.14 Å
Mg ×8; neighbours 6 O at 2.01–2.26 Å
Ge ×8; neighbours 4 O at 1.70–1.79 Å
Ge ×8; neighbours 4 O at 1.70–1.80 Å
O ×8; neighbours 2 Ge at 1.80 Å, 1 Mg at 2.26 Å
O ×8; neighbours 1 Ge at 1.70 Å, 2 Mg at 2.01–2.05 Å
O ×8; neighbours 1 Ge at 1.73 Å, 3 Mg at 2.06–2.14 Å
O ×8; neighbours 1 Ge at 1.70 Å, 2 Mg at 2.00–2.06 Å
O ×8; neighbours 2 Ge at 1.76–1.79 Å, 1 Mg at 2.21 Å
O ×8; neighbours 1 Ge at 1.72 Å, 3 Mg at 2.05–2.14 Å
Volume 55.6 Å³ per formula unit, formation energy −12.58 eV per formula unit

CeCo4B
Space group P6/mmm (No. 191), 12 atoms in the conventional cell
Cell: a = 5.016 Å, c = 6.868 Å
Ce ×1; neighbours 12 Co at 2.89 Å, 6 B at 2.90 Å, 8 Ce at 3.43–5.02 Å
Ce ×1; neighbours 18 Co at 2.90–3.20 Å, 8 Ce at 3.43–5.02 Å
Co ×2; neighbours 9 Co at 2.46–2.90 Å, 3 Ce at 2.90 Å
Co ×6; neighbours 2 B at 2.04 Å, 7 Co at 2.46–2.89 Å, 4 Ce at 2.89–3.20 Å
B ×2; neighbours 6 Co at 2.04 Å, 3 Ce at 2.90 Å
Volume 74.8 Å³ per formula unit, formation energy −1.74 eV per formula unit
Same arrangement of atoms: CeNi4B, UCo4B, PrNi4B, LaNi4B